## Crystal structures of La2ZnHg (calculated, from a machine-learned potential, ±0.6 kcal/mol)

a) Fm-3m, 110.5 Å³ per formula unit, relative energy 0.0 kcal/mol; a = 7.618 Å
   La (0.750, 0.250, 0.250): 4 Hg at 3.30 Å, 4 Zn at 3.30 Å, 6 La at 3.81 Å
   Zn (0.000, 0.500, 0.000): 8 La at 3.30 Å
   Hg (0.000, 0.000, 0.000): 8 La at 3.30 Å
b) Pm, 111.8 Å³ per formula unit, relative energy 2.6 kcal/mol; a = 3.830 Å, b = 4.775 Å, c = 6.394 Å, β = 107.0 °
   La (0.726, 0.000, 0.075): 4 Zn at 3.21 Å, 3 Hg at 3.28–3.45 Å, 10 La at 3.83–4.77 Å
   La (0.026, 0.500, 0.679): 4 Hg at 3.22 Å, 3 Zn at 3.32–3.40 Å, 10 La at 3.83–4.77 Å
   Zn (0.306, 0.500, 0.235): 2 Hg at 2.93 Å, 7 La at 3.21–3.40 Å
   Hg (0.442, 0.000, 0.511): 2 Zn at 2.93 Å, 7 La at 3.22–3.45 Å